## Polymorphs of Ho2Se3 (calculated, from a machine-learned potential, ±0.8 kcal/mol)

A) I-42d, 118.6 Å³ per formula unit, relative energy 2.8 kcal/mol; a = 8.588 Å, c = 25.742 Å
   Ho (0.136, 0.261, 0.461): 8 Se at 2.81–3.27 Å
   Ho (0.500, 0.000, 0.416): 8 Se at 2.84–3.10 Å
   Ho (0.250, 0.617, 0.375): 8 Se at 2.85–3.19 Å
   Se (0.820, 0.065, 0.434): 6 Ho at 2.84–3.27 Å
   Se (0.430, 0.317, 0.394): 5 Ho at 2.82–3.09 Å
   Se (0.323, 0.579, 0.267): 5 Ho at 2.81–3.10 Å
B) Fddd, 140.9 Å³ per formula unit, relative energy 0.0 kcal/mol; a = 8.151 Å, b = 11.398 Å, c = 24.257 Å; origin choice 2
   Ho (0.625, 0.125, 0.879): 6 Se at 2.82–2.85 Å
   Ho (0.625, 0.625, 0.041): 6 Se at 2.82–2.85 Å
   Se (0.366, 0.622, 0.794): 4 Ho at 2.82–2.85 Å
   Se (0.634, 0.875, 0.875): 4 Ho at 2.84 Å


## Polymorphs of HoSi (±7 meV/atom)

A) Pnma, 41.5 Å³ per formula unit, energy above the lowest 3 meV/atom; a = 7.783 Å, b = 3.806 Å, c = 5.608 Å
   Ho (0.821, 0.250, 0.116): 7 Si at 2.91–3.11 Å, 10 Ho at 3.56–4.17 Å
   Si (0.962, 0.250, 0.630): 2 Si at 2.47 Å, 7 Ho at 2.91–3.11 Å
B) Cmcm, 41.6 Å³ per formula unit, energy above the lowest 0 meV/atom; a = 4.203 Å, b = 10.400 Å, c = 3.804 Å
   Ho (0.500, 0.359, 0.250): 7 Si at 2.91–3.09 Å, 10 Ho at 3.49–4.20 Å
   Si (0.500, 0.077, 0.250): 2 Si at 2.48 Å, 7 Ho at 2.91–3.09 Å


## HoL2Si2, L = Co, Rh and Ir, space group I4/mmm (No. 139) (±0.05 eV per atom)

| compound | a (Å) | c (Å) | L–Si distance (Å) | energy of formation (eV per formula unit) |
| --- | --- | --- | --- | --- |
| HoCo2Si2 | 3.858 | 9.707 | 2.27 | -4.08 |
| HoRh2Si2 | 4.019 | 9.860 | 2.37 | -5.65 |
| HoIr2Si2 | 4.041 | 9.844 | 2.38 | -5.39 |


## Crystal structures

### HoSi2
Space group I4_1/amd (No. 141), 12 atoms in the conventional cell, origin choice 2
Cell: a = 3.890 Å, c = 14.696 Å
Ho ×4 at 0.0000 0.7500 0.6250; neighbours 12 Si at 3.00–3.15 Å, 8 Ho at 3.89–4.16 Å
Si ×8 at 0.5000 0.2500 0.7063; neighbours 3 Si at 2.33–2.39 Å, 6 Ho at 3.00–3.15 Å
Volume 55.6 Å³ per formula unit, formation energy -1.67 eV per formula unit

### Ho10Si17
Space group Imm2 (No. 44), 54 atoms in the conventional cell
Cell: a = 8.140 Å, b = 19.063 Å, c = 6.626 Å
Ho ×8 at 0.7517 0.8005 0.2634; neighbours 10 Si at 2.88–3.28 Å, 8 Ho at 3.78–4.10 Å
Ho ×8 at 0.2522 0.6006 0.2697; neighbours 10 Si at 2.88–3.21 Å, 8 Ho at 3.77–4.11 Å
Ho ×4 at 0.2450 0.5000 0.7598; neighbours 11 Si at 2.91–3.35 Å, 8 Ho at 3.77–4.15 Å
Si ×4 at 0.5000 0.8958 0.1100; neighbours 3 Si at 2.32–2.39 Å, 6 Ho at 2.92–3.05 Å
Si ×4 at 0.0000 0.6211 0.9682; neighbours 2 Si at 2.39–2.42 Å, 6 Ho at 2.88–3.35 Å
Si ×4 at 0.5000 0.8004 0.8788; neighbours 2 Si at 2.38–2.41 Å, 6 Ho at 2.88–3.27 Å
Si ×4 at 0.0000 0.8006 0.5969; neighbours 3 Si at 2.40–2.41 Å, 6 Ho at 2.99–3.02 Å
Si ×4 at 0.0000 0.9000 0.1024; neighbours 3 Si at 2.38–2.39 Å, 6 Ho at 2.97–3.01 Å
Si ×2 at 0.0000 0.5000 0.4291; neighbours 3 Si at 2.32 Å, 6 Ho at 2.96–3.00 Å
Si ×4 at 0.5000 0.7148 0.4557; neighbours 2 Si at 2.39 Å, 6 Ho at 2.89–3.21 Å
Si ×2 at 0.5000 0.0000 0.5791; neighbours 3 Si at 2.32–2.42 Å, 6 Ho at 2.91–3.08 Å
Si ×2 at 0.0000 0.0000 0.8881; neighbours 2 Si at 2.38 Å, 6 Ho at 2.89–3.22 Å
Si ×4 at 0.5000 0.5824 0.9583; neighbours 2 Si at 2.38–2.41 Å, 6 Ho at 2.91–3.28 Å
Volume 514.1 Å³ per formula unit, formation energy -19.05 eV per formula unit

### Ho3Si4
Space group Amm2 (No. 38), 56 atoms in the conventional cell
Cell: a = 3.828 Å, b = 4.101 Å, c = 71.808 Å
Ho ×2 at 0.5000 0.5000 0.0239; neighbours 12 Si at 3.01–3.37 Å, 8 Ho at 3.78–4.10 Å
Ho ×2 at 0.5000 0.0000 0.1915; neighbours 8 Si at 2.90–3.15 Å, 8 Ho at 3.61–4.10 Å
Ho ×2 at 0.5000 0.5000 0.3563; neighbours 8 Si at 2.90–3.15 Å, 8 Ho at 3.61–4.10 Å
Ho ×2 at 0.0000 0.0000 0.1448; neighbours 10 Si at 2.99–3.23 Å, 8 Ho at 3.67–4.10 Å
Ho ×2 at 0.0000 0.5000 0.3096; neighbours 10 Si at 2.99–3.23 Å, 8 Ho at 3.67–4.10 Å
Ho ×2 at 0.0000 0.0000 0.4763; neighbours 12 Si at 3.00–3.38 Å, 8 Ho at 3.78–4.10 Å
Ho ×2 at 0.5000 0.0000 0.1012; neighbours 7 Si at 2.88–2.94 Å, 10 Ho at 3.62–4.10 Å
Ho ×2 at 0.5000 0.5000 0.2660; neighbours 7 Si at 2.88–2.97 Å, 10 Ho at 3.62–4.10 Å
Ho ×2 at 0.5000 0.0000 0.4310; neighbours 7 Si at 2.86–2.98 Å, 10 Ho at 3.63–4.10 Å
Ho ×2 at 0.0000 0.5000 0.0693; neighbours 7 Si at 2.87–2.93 Å, 10 Ho at 3.62–4.10 Å
Ho ×2 at 0.0000 0.0000 0.2341; neighbours 7 Si at 2.89–3.01 Å, 10 Ho at 3.61–4.10 Å
Ho ×2 at 0.0000 0.5000 0.3989; neighbours 7 Si at 2.88–3.01 Å, 10 Ho at 3.61–4.10 Å
Si ×2 at 0.5000 0.0000 0.0611; neighbours 2 Si at 2.40 Å, 7 Ho at 2.87–3.37 Å
Si ×2 at 0.5000 0.5000 0.2247; neighbours 2 Si at 2.45 Å, 7 Ho at 2.89–3.15 Å
Si ×2 at 0.5000 0.0000 0.3895; neighbours 2 Si at 2.45 Å, 7 Ho at 2.89–3.15 Å
Si ×2 at 0.0000 0.5000 0.1101; neighbours 2 Si at 2.41 Å, 7 Ho at 2.88–3.23 Å
Si ×2 at 0.0000 0.0000 0.2748; neighbours 2 Si at 2.42 Å, 7 Ho at 2.88–3.23 Å
Si ×2 at 0.0000 0.5000 0.4390; neighbours 2 Si at 2.40 Å, 7 Ho at 2.86–3.38 Å
Si ×2 at 0.5000 0.5000 0.1306; neighbours 3 Si at 2.31–2.41 Å, 6 Ho at 2.94–2.99 Å
Si ×2 at 0.5000 0.0000 0.2954; neighbours 3 Si at 2.32–2.42 Å, 6 Ho at 2.94–2.99 Å
Si ×2 at 0.5000 0.5000 0.4592; neighbours 3 Si at 2.30–2.40 Å, 6 Ho at 2.88–3.06 Å
Si ×2 at 0.0000 0.0000 0.0409; neighbours 3 Si at 2.30–2.40 Å, 6 Ho at 2.89–3.06 Å
Si ×2 at 0.0000 0.5000 0.2033; neighbours 2 Si at 2.45 Å, 6 Ho at 2.93–3.01 Å
Si ×2 at 0.0000 0.0000 0.3681; neighbours 2 Si at 2.45 Å, 6 Ho at 2.93–3.01 Å
Si ×2 at 0.5000 0.5000 0.1628; neighbours 1 Si at 2.31 Å, 6 Ho at 2.90–3.09 Å
Si ×2 at 0.5000 0.0000 0.3276; neighbours 1 Si at 2.32 Å, 6 Ho at 2.90–3.09 Å
Si ×2 at 0.5000 0.5000 0.4913; neighbours 3 Si at 2.29 Å, 6 Ho at 3.00–3.11 Å
Si ×2 at 0.0000 0.0000 0.0089; neighbours 3 Si at 2.29 Å, 6 Ho at 3.01–3.11 Å
Volume 140.9 Å³ per formula unit, formation energy -5.13 eV per formula unit

### HoSi
Space group Cmcm (No. 63), 8 atoms in the conventional cell
Cell: a = 4.203 Å, b = 10.400 Å, c = 3.804 Å
Ho ×4 at 0.5000 0.3592 0.2500; neighbours 7 Si at 2.91–3.09 Å, 10 Ho at 3.49–4.20 Å
Si ×4 at 0.5000 0.0765 0.2500; neighbours 2 Si at 2.48 Å, 7 Ho at 2.91–3.09 Å
Volume 41.6 Å³ per formula unit, formation energy -1.78 eV per formula unit

### HoSi3
Space group I4/mmm (No. 139), 32 atoms in the conventional cell
Cell: a = 7.146 Å, c = 10.665 Å
Ho ×4 at 0.0000 0.0000 0.8301; neighbours 12 Si at 2.96–3.22 Å, 5 Ho at 3.62–3.67 Å
Ho ×4 at 0.0000 0.5000 0.7500; neighbours 12 Si at 2.94–2.98 Å, 4 Ho at 3.67 Å
Si ×8 at 0.0000 0.3274 0.0000; neighbours 5 Si at 2.47–2.55 Å, 4 Ho at 2.94–2.96 Å
Si ×16 at 0.3136 0.3136 0.8858; neighbours 3 Si at 2.44–2.55 Å, 4 Ho at 2.98–3.22 Å
Volume 68.1 Å³ per formula unit, formation energy -1.43 eV per formula unit

### HoSi
Space group Pnma (No. 62), 8 atoms in the conventional cell
Cell: a = 7.783 Å, b = 3.806 Å, c = 5.608 Å
Ho ×4 at 0.8206 0.2500 0.1158; neighbours 7 Si at 2.91–3.11 Å, 10 Ho at 3.56–4.17 Å
Si ×4 at 0.9618 0.2500 0.6297; neighbours 2 Si at 2.47 Å, 7 Ho at 2.91–3.11 Å
Volume 41.5 Å³ per formula unit, formation energy -1.78 eV per formula unit